Crystal structures (calculated, ±0.05 eV/atom)

### Sm2ReC2
Space group Pnma (No. 62), 20 atoms in the conventional cell
Cell: a = 6.575 Å, b = 5.218 Å, c = 9.992 Å
Sm ×4; neighbours 4 C at 2.56–2.75 Å, 5 Re at 3.21–3.78 Å, 8 Sm at 3.35–3.76 Å
Sm ×4; neighbours 5 C at 2.55–2.63 Å, 5 Re at 3.11–3.63 Å, 8 Sm at 3.49–3.76 Å
Re ×4; neighbours 3 C at 1.92–2.03 Å, 10 Sm at 3.11–3.78 Å
C ×4; neighbours 2 Re at 1.96–2.03 Å, 4 Sm at 2.55–2.62 Å
C ×4; neighbours 1 Re at 1.92 Å, 5 Sm at 2.56–2.75 Å
Volume 85.7 Å³ per formula unit, formation energy -0.406 eV/atom

### PdN4OF2
Space group P1 (No. 1), 16 atoms in the conventional cell
Cell: a = 5.935 Å, b = 6.168 Å, c = 7.811 Å, α = 80.52 °, β = 80.04 °, γ = 73.21 °
Pd ×1; neighbours 4 N at 1.95–2.21 Å
Pd ×1; neighbours 2 N at 1.78–1.80 Å
N ×1; neighbours 1 N at 1.23 Å, 1 F at 1.38 Å
N ×1; neighbours 1 N at 1.23 Å, 1 F at 1.38 Å
N ×1; neighbours 1 N at 1.23 Å, 1 F at 1.38 Å
N ×1; neighbours 1 N at 1.23 Å, 1 F at 1.38 Å
N ×1; neighbours 1 O at 1.16 Å, 1 Pd at 2.21 Å
N ×1; neighbours 2 Pd at 1.78–1.95 Å
N ×1; neighbours 1 O at 1.14 Å, 1 Pd at 2.05 Å
N ×1; neighbours 2 Pd at 1.80–2.00 Å
O ×1; neighbours 1 N at 1.14 Å
O ×1; neighbours 1 N at 1.16 Å
F ×1; neighbours 1 N at 1.38 Å
F ×1; neighbours 1 N at 1.38 Å
F ×1; neighbours 1 N at 1.38 Å
F ×1; neighbours 1 N at 1.38 Å
Volume 133.8 Å³ per formula unit, formation energy 0.655 eV/atom

### EuSeClO3
Space group Pnma (No. 62), 24 atoms in the conventional cell
Cell: a = 7.245 Å, b = 7.036 Å, c = 8.913 Å
Eu ×4; neighbours 5 O at 2.25–2.42 Å, 2 Cl at 2.75 Å
Se ×4; neighbours 3 O at 1.66–1.71 Å
Cl ×4; neighbours 2 Eu at 2.75 Å
O ×8; neighbours 1 Se at 1.71 Å, 2 Eu at 2.31–2.42 Å
O ×4; neighbours 1 Se at 1.66 Å, 1 Eu at 2.25 Å
Volume 113.6 Å³ per formula unit, formation energy -2.104 eV/atom

### UCl2
Space group Cm (No. 8), 24 atoms in the conventional cell
Cell: a = 21.357 Å, b = 3.919 Å, c = 7.411 Å, β = 103.58 °
U ×2; neighbours 6 Cl at 2.78–3.05 Å
U ×2; neighbours 6 Cl at 2.75–3.10 Å
U ×2; neighbours 9 Cl at 2.78–3.21 Å
U ×2; neighbours 6 Cl at 2.78–2.98 Å
Cl ×2; neighbours 2 U at 2.75–2.79 Å
Cl ×2; neighbours 3 U at 2.78–3.05 Å
Cl ×2; neighbours 3 U at 2.78–2.81 Å
Cl ×2; neighbours 3 U at 2.87–2.91 Å
Cl ×2; neighbours 5 U at 2.78–3.03 Å
Cl ×2; neighbours 4 U at 2.89–3.10 Å
Cl ×2; neighbours 3 U at 2.83–2.95 Å
Cl ×2; neighbours 4 U at 2.97–3.21 Å
Volume 75.4 Å³ per formula unit, formation energy -1.704 eV/atom

### BaXe5Ru2F22
Space group Fmmm (No. 69), 120 atoms in the conventional cell
Cell: a = 11.855 Å, b = 13.562 Å, c = 13.616 Å
Ba ×4; neighbours 12 F at 2.71–2.94 Å
Ru ×8; neighbours 6 F at 1.85 Å
Xe ×4; neighbours 2 F at 1.99 Å
Xe ×8; neighbours 2 F at 2.00 Å
Xe ×8; neighbours 2 F at 2.00 Å
F ×8; neighbours 1 Xe at 1.99 Å
F ×16; neighbours 1 Xe at 2.00 Å, 1 Ba at 2.94 Å
F ×16; neighbours 1 Xe at 2.00 Å, 1 Ba at 2.71 Å
F ×16; neighbours 1 Ru at 1.86 Å, 1 Ba at 2.75 Å
F ×32; neighbours 1 Ru at 1.85 Å
Volume 547.3 Å³ per formula unit, formation energy -1.375 eV/atom

### Na4Li5W10O30
Space group P1 (No. 1), 49 atoms in the conventional cell
Cell: a = 8.616 Å, b = 8.628 Å, c = 8.632 Å, α = 66.41 °, β = 78.34 °, γ = 89.89 °
Na ×1; neighbours 12 O at 2.53–2.88 Å
Na ×1; neighbours 12 O at 2.66–2.80 Å
Na ×1; neighbours 12 O at 2.66–2.85 Å
Na ×1; neighbours 12 O at 2.66–2.83 Å
Li ×1; neighbours 4 O at 2.07 Å
Li ×1; neighbours 4 O at 2.05–2.27 Å
Li ×1; neighbours 4 O at 2.14–2.22 Å
Li ×1; neighbours 4 O at 2.16–2.24 Å
Li ×1; neighbours 4 O at 2.09–2.27 Å
W ×1; neighbours 6 O at 1.88–1.97 Å
W ×1; neighbours 6 O at 1.89–1.96 Å
W ×1; neighbours 6 O at 1.91–1.96 Å
W ×1; neighbours 6 O at 1.92–1.95 Å
W ×1; neighbours 6 O at 1.88–1.98 Å
W ×1; neighbours 6 O at 1.91–1.94 Å
W ×1; neighbours 6 O at 1.90–1.97 Å
W ×1; neighbours 6 O at 1.90–1.97 Å
W ×1; neighbours 6 O at 1.88–1.99 Å
W ×1; neighbours 6 O at 1.89–1.96 Å
O ×1; neighbours 2 W at 1.90–1.93 Å, 1 Na at 2.66 Å
O ×1; neighbours 2 W at 1.89–1.94 Å, 1 Li at 2.08 Å
O ×1; neighbours 2 W at 1.91 Å, 2 Na at 2.62–2.70 Å
O ×1; neighbours 2 W at 1.95 Å, 1 Li at 2.05 Å, 2 Na at 2.67–2.71 Å
O ×1; neighbours 2 W at 1.88–1.93 Å, 2 Na at 2.72–2.73 Å
O ×1; neighbours 2 W at 1.94–1.96 Å, 1 Li at 2.17 Å, 2 Na at 2.68–2.75 Å
O ×1; neighbours 2 W at 1.90 Å, 2 Na at 2.71–2.76 Å
O ×1; neighbours 2 W at 1.97 Å, 2 Li at 2.07–2.27 Å, 2 Na at 2.72–2.80 Å
O ×1; neighbours 2 W at 1.91–1.94 Å, 1 Li at 2.14 Å, 1 Na at 2.76 Å
O ×1; neighbours 2 W at 1.95 Å, 2 Li at 2.16–2.24 Å, 2 Na at 2.80–2.88 Å
O ×1; neighbours 2 W at 1.94–1.97 Å, 1 Li at 2.09 Å, 2 Na at 2.73–2.80 Å
O ×1; neighbours 2 W at 1.88–1.93 Å, 1 Na at 2.66 Å
O ×1; neighbours 2 W at 1.92 Å, 1 Li at 2.16 Å, 2 Na at 2.70–2.78 Å
O ×1; neighbours 2 W at 1.92–1.95 Å, 1 Li at 2.13 Å, 2 Na at 2.70–2.74 Å
O ×1; neighbours 2 W at 1.92 Å, 2 Na at 2.53–2.66 Å
O ×1; neighbours 2 W at 1.91–1.93 Å, 1 Li at 2.18 Å, 1 Na at 2.73 Å
O ×1; neighbours 2 W at 1.93 Å, 1 Li at 2.22 Å, 2 Na at 2.68–2.79 Å
O ×1; neighbours 2 W at 1.94 Å, 1 Li at 2.13 Å, 2 Na at 2.70–2.74 Å
O ×1; neighbours 2 W at 1.88–1.92 Å, 1 Na at 2.69 Å
O ×1; neighbours 2 W at 1.96–1.99 Å, 2 Li at 2.09–2.15 Å, 1 Na at 2.78 Å
O ×1; neighbours 2 W at 1.90 Å
O ×1; neighbours 2 W at 1.89 Å
O ×1; neighbours 2 W at 1.92–1.95 Å, 3 Na at 2.67–2.70 Å
O ×1; neighbours 2 W at 1.91 Å, 1 Na at 2.72 Å
O ×1; neighbours 2 W at 1.94 Å, 1 Li at 2.07 Å
O ×1; neighbours 2 W at 1.93 Å, 3 Na at 2.66–2.74 Å
O ×1; neighbours 2 W at 1.92–1.95 Å, 4 Na at 2.70–2.85 Å
O ×1; neighbours 2 W at 1.92–1.96 Å, 1 Li at 2.08 Å, 2 Na at 2.68–2.83 Å
O ×1; neighbours 2 W at 1.93 Å, 1 Li at 2.10 Å, 1 Na at 2.78 Å
O ×1; neighbours 2 W at 1.93 Å, 1 Li at 2.27 Å, 2 Na at 2.73–2.84 Å
Volume 573.7 Å³ per formula unit, formation energy -2.208 eV/atom

### RbHCO3
Space group C2/c (No. 15), 48 atoms in the conventional cell
Cell: a = 9.110 Å, b = 6.726 Å, c = 11.018 Å, β = 107.71 °
Rb ×8; neighbours 11 O at 2.85–3.76 Å
H ×8; neighbours 1 O at 1.00 Å
C ×8; neighbours 2 O at 1.25–1.26 Å, 1 C at 1.57 Å
O ×8; neighbours 1 C at 1.25 Å, 4 Rb at 2.96–3.06 Å
O ×8; neighbours 1 C at 1.26 Å, 3 Rb at 2.85–3.22 Å
O ×8; neighbours 1 H at 1.00 Å, 1 O at 1.45 Å, 4 Rb at 2.96–3.76 Å
Volume 80.4 Å³ per formula unit, formation energy -1.389 eV/atom

### NdCo9Si2
Space group I4_1/amd (No. 141), 48 atoms in the conventional cell
Cell: a = 9.702 Å, c = 6.295 Å
Nd ×4; neighbours 18 Co at 3.05–3.15 Å, 4 Si at 3.38 Å
Co ×4; neighbours 4 Si at 2.55 Å, 8 Co at 2.62 Å, 2 Nd at 3.15 Å
Co ×32; neighbours 2 Si at 2.35–2.37 Å, 8 Co at 2.41–2.62 Å, 2 Nd at 3.05–3.12 Å
Si ×8; neighbours 10 Co at 2.35–2.55 Å, 2 Nd at 3.38 Å
Volume 148.1 Å³ per formula unit, formation energy -0.268 eV/atom
Same arrangement of atoms: SmCo9Si2, CeNi9Si2